Crystal structures (computed, machine-learned potential, ±0.03 eV/atom)

Pr3SiN3O2
Space group Fmm2 (No. 42), 72 atoms in the conventional cell
Cell: a = 9.425 Å, b = 10.945 Å, c = 9.293 Å
Pr ×8 at 0.2500 0.7500 0.2570; neighbours 6 N at 2.70–2.81 Å, 4 O at 2.74–2.81 Å
Pr ×4 at 0.5000 0.5000 0.1742; neighbours 6 N at 2.36–2.67 Å, 2 O at 2.53 Å
Pr ×4 at 0.0000 0.5000 0.3325; neighbours 4 O at 2.41–2.45 Å, 4 N at 2.64 Å
Pr ×8 at 0.3236 0.5000 0.4983; neighbours 4 N at 2.36–2.68 Å, 4 O at 2.41–2.69 Å
Si ×8 at 0.5000 0.7520 0.4971; neighbours 1 O at 1.71 Å, 3 N at 1.72 Å
N ×8 at 0.5000 0.6501 0.3563; neighbours 1 Si at 1.72 Å, 5 Pr at 2.36–2.76 Å
N ×16 at 0.8566 0.6502 0.5000; neighbours 1 Si at 1.72 Å, 5 Pr at 2.36–2.81 Å
O ×8 at 0.2418 0.5000 0.2490; neighbours 6 Pr at 2.41–2.74 Å
O ×8 at 0.5000 0.6517 0.6389; neighbours 1 Si at 1.71 Å, 5 Pr at 2.45–2.81 Å
Volume 119.8 Å³ per formula unit, formation energy -2.316 eV/atom

Ag3CuS2
Space group I4_1/amd (No. 141), 48 atoms in the conventional cell, origin choice 2
Cell: a = 8.166 Å, c = 12.601 Å
Cu ×8 at 0.0000 0.2500 0.2216; neighbours 2 S at 2.17 Å
Ag ×16 at 0.6858 0.4358 0.1250; neighbours 4 S at 2.56–2.91 Å
Ag ×8 at 0.0000 0.5000 0.0000; neighbours 6 S at 2.78–2.82 Å
S ×16 at 0.2338 0.7500 0.0296; neighbours 1 Cu at 2.17 Å, 7 Ag at 2.56–2.91 Å
Volume 105.0 Å³ per formula unit, formation energy -0.148 eV/atom

Mg2LuV3S8
Space group R-3m (No. 166), 42 atoms in the conventional cell
Cell: a = 7.305 Å, c = 18.166 Å
Lu ×3 at 0.6667 0.3333 0.8333; neighbours 6 S at 2.63 Å
Mg ×6 at 0.0000 0.0000 0.8734; neighbours 4 S at 2.42–2.44 Å
V ×9 at 0.5000 0.0000 0.0000; neighbours 6 S at 2.45–2.49 Å
S ×6 at 0.0000 0.0000 0.7392; neighbours 1 Mg at 2.44 Å, 3 V at 2.49 Å
S ×18 at 0.5083 0.0166 0.7399; neighbours 1 Mg at 2.42 Å, 2 V at 2.45 Å, 1 Lu at 2.63 Å
Volume 279.9 Å³ per formula unit, formation energy -1.435 eV/atom
Same arrangement of atoms: Mg2AlV3S8, Mg2Y3TiS8, Li2Fe3WO8, Li2Fe3NbO8